# Crystal structures (calculated, ±0.03 eV per atom)

### FeN4S4Cl4
Space group C2/c (No. 15), 52 atoms in the conventional cell
Cell: a = 7.777 Å, b = 9.826 Å, c = 14.572 Å, β = 103.06 °
Fe ×4 at 0.0000 0.1333 0.7500; neighbours 4 Cl at 2.20–2.21 Å
S ×8 at 0.0120 0.7546 0.8917; neighbours 2 N at 1.56 Å
S ×8 at 0.7507 0.4664 0.0052; neighbours 2 N at 1.56 Å
N ×8 at 0.9013 0.1097 0.0644; neighbours 2 S at 1.56 Å
N ×8 at 0.0989 0.6166 0.9299; neighbours 2 S at 1.56 Å
Cl ×8 at 0.9525 0.2551 0.6188; neighbours 1 Fe at 2.21 Å
Cl ×8 at 0.2647 0.5083 0.7475; neighbours 1 Fe at 2.20 Å
Volume 271.2 Å³ per formula unit, formation energy 0.27 eV per formula unit

---

### FeN4S4Cl3
Space group P2_1/c (No. 14), 48 atoms in the conventional cell
Cell: a = 6.231 Å, b = 12.927 Å, c = 12.538 Å, β = 100.03 °
Fe ×4 at 0.7817 0.0142 0.3137; neighbours 1 N at 1.99 Å, 3 Cl at 2.19 Å
S ×4 at 0.1433 0.4064 0.6749; neighbours 2 N at 1.59–1.67 Å
S ×4 at 0.2397 0.8343 0.9767; neighbours 2 N at 1.55–1.58 Å
S ×4 at 0.9394 0.7727 0.6690; neighbours 2 N at 1.59–1.66 Å
S ×4 at 0.3401 0.8039 0.3042; neighbours 2 N at 1.56–1.58 Å
N ×4 at 0.9912 0.3796 0.5627; neighbours 2 S at 1.55–1.59 Å
N ×4 at 0.0051 0.3887 0.7759; neighbours 2 S at 1.66 Å, 1 Fe at 1.99 Å
N ×4 at 0.1331 0.6954 0.7145; neighbours 2 S at 1.56–1.59 Å
N ×4 at 0.6295 0.2844 0.6077; neighbours 2 S at 1.58 Å
Cl ×4 at 0.9041 0.8850 0.4206; neighbours 1 Fe at 2.19 Å
Cl ×4 at 0.3629 0.0472 0.8464; neighbours 1 Fe at 2.20 Å
Cl ×4 at 0.5541 0.1101 0.3852; neighbours 1 Fe at 2.19 Å
Volume 248.6 Å³ per formula unit, formation energy 1.33 eV per formula unit

---

### FeNSe2Cl6
Space group P2_1/c (No. 14), 40 atoms in the conventional cell
Cell: a = 9.361 Å, b = 11.477 Å, c = 10.301 Å, β = 112.19 °
Fe ×4 at 0.6763 0.8060 0.4889; neighbours 4 Cl at 2.19–2.22 Å
Se ×4 at 0.2784 0.6816 0.1177; neighbours 1 N at 1.70 Å, 1 Cl at 2.15 Å
Se ×4 at 0.2226 0.9575 0.0454; neighbours 1 N at 1.70 Å, 1 Cl at 2.16 Å
N ×4 at 0.7188 0.3291 0.3693; neighbours 2 Se at 1.70 Å
Cl ×4 at 0.6723 0.9110 0.3100; neighbours 1 Fe at 2.19 Å
Cl ×4 at 0.3566 0.4127 0.8481; neighbours 1 Fe at 2.19 Å
Cl ×4 at 0.9270 0.4184 0.6676; neighbours 1 Se at 2.16 Å
Cl ×4 at 0.1023 0.2881 0.4261; neighbours 1 Fe at 2.20 Å
Cl ×4 at 0.8749 0.3649 0.0905; neighbours 1 Se at 2.15 Å
Cl ×4 at 0.5087 0.3275 0.5759; neighbours 1 Fe at 2.22 Å
Volume 256.2 Å³ per formula unit, formation energy -4.13 eV per formula unit

---

### Na2FeCl4
Space group Pbam (No. 55), 14 atoms in the conventional cell
Cell: a = 6.813 Å, b = 11.667 Å, c = 3.786 Å
Na ×4 at 0.0832 0.8221 0.5000; neighbours 7 Cl at 2.77–3.39 Å
Fe ×2 at 0.0000 0.5000 0.0000; neighbours 6 Cl at 2.42–2.54 Å
Cl ×4 at 0.3788 0.8052 0.0000; neighbours 1 Fe at 2.42 Å, 4 Na at 2.77 Å
Cl ×4 at 0.2355 0.5455 0.5000; neighbours 2 Fe at 2.54 Å, 3 Na at 2.83–3.39 Å
Volume 150.5 Å³ per formula unit, formation energy -12.11 eV per formula unit

---

### NaFeCl4
Space group P2_12_12_1 (No. 19), 24 atoms in the conventional cell
Cell: a = 6.186 Å, b = 9.679 Å, c = 10.044 Å
Na ×4 at 0.0548 0.0383 0.6347; neighbours 7 Cl at 2.77–3.23 Å
Fe ×4 at 0.9675 0.2396 0.2119; neighbours 4 Cl at 2.19–2.21 Å
Cl ×4 at 0.3266 0.0725 0.8788; neighbours 1 Fe at 2.21 Å, 2 Na at 2.88–2.99 Å
Cl ×4 at 0.1756 0.7565 0.7145; neighbours 1 Fe at 2.21 Å, 2 Na at 2.94–2.96 Å
Cl ×4 at 0.6388 0.9401 0.5964; neighbours 1 Fe at 2.19 Å, 1 Na at 2.77 Å
Cl ×4 at 0.8290 0.2331 0.4133; neighbours 1 Fe at 2.20 Å, 2 Na at 2.83–3.23 Å
Volume 150.3 Å³ per formula unit, formation energy -8.52 eV per formula unit

---

### Na6FeCl8
Space group Fm-3m (No. 225), 60 atoms in the conventional cell
Cell: a = 11.073 Å
Na ×24 at 0.5000 0.2500 0.2500; neighbours 6 Cl at 2.77 Å
Fe ×4 at 0.5000 0.0000 0.0000; neighbours 6 Cl at 2.51 Å
Cl ×8 at 0.7500 0.2500 0.2500; neighbours 6 Na at 2.77 Å
Cl ×24 at 0.2263 0.5000 0.0000; neighbours 1 Fe at 2.51 Å, 4 Na at 2.78 Å
Volume 339.4 Å³ per formula unit, formation energy -29.25 eV per formula unit
Same arrangement of atoms: Li6FeCl8, Li6VF8, Ba6HfO8, Li6MgBr8

# Crystal structure (±0.7 kcal/mol per atom)

Fe2Cl6O5
Space group Pca2_1 (No. 29), 52 atoms in the conventional cell
Cell: a = 12.654 Å, b = 5.791 Å, c = 15.586 Å
Fe ×4 at 0.0586 0.1024 0.2409; neighbours 4 Cl at 2.11 Å
Fe ×4 at 0.7489 0.4348 0.5354; neighbours 3 O at 1.57–1.68 Å, 2 Cl at 2.19 Å
Cl ×4 at 0.0678 0.4608 0.2660; neighbours 1 Fe at 2.11 Å
Cl ×4 at 0.2142 0.0382 0.1970; neighbours 1 Fe at 2.12 Å
Cl ×4 at 0.9699 0.9317 0.1442; neighbours 1 Fe at 2.12 Å
Cl ×4 at 0.9859 0.9819 0.3547; neighbours 1 Fe at 2.12 Å
Cl ×4 at 0.6811 0.7505 0.4781; neighbours 1 Fe at 2.21 Å
Cl ×4 at 0.9054 0.5920 0.5187; neighbours 1 Fe at 2.19 Å
O ×4 at 0.3230 0.4332 0.3104; neighbours 1 O at 1.21 Å
O ×4 at 0.8064 0.3652 0.3244; neighbours 1 O at 1.21 Å
O ×4 at 0.6499 0.3164 0.4787; neighbours 1 Fe at 1.68 Å
O ×4 at 0.7221 0.4545 0.6332; neighbours 1 Fe at 1.57 Å
O ×4 at 0.8200 0.1954 0.5154; neighbours 1 Fe at 1.68 Å
Volume 285.5 Å³ per formula unit, formation energy −72 kcal/mol